Crystal structures (computed, ±0.05 eV per atom)

Li4Ni3Mn2Ti3O16
Space group Cm (No. 8), 56 atoms in the conventional cell
Cell: a = 10.033 Å, b = 5.738 Å, c = 9.270 Å, β = 91.67 °
Li ×2 at 0.8353 0.5000 0.1056; neighbours 4 O at 1.90–1.94 Å
Li ×2 at 0.5244 0.5000 0.0104; neighbours 4 O at 1.75–2.19 Å
Li ×2 at 0.5029 0.5000 0.5060; neighbours 4 O at 1.74–1.97 Å
Li ×2 at 0.6619 0.0000 0.5994; neighbours 4 O at 1.93–1.95 Å
Ti ×4 at 0.9112 0.2520 0.7886; neighbours 6 O at 1.90–2.00 Å, 2 Ti at 2.85–2.89 Å
Ti ×2 at 0.8318 0.0000 0.2851; neighbours 6 O at 1.94–1.98 Å
Mn ×2 at 0.8292 0.5000 0.5152; neighbours 6 O at 1.91–1.95 Å
Mn ×2 at 0.6622 0.0000 0.0186; neighbours 6 O at 1.91–2.04 Å
Ni ×2 at 0.6707 0.5000 0.7873; neighbours 6 O at 1.96–2.08 Å
Ni ×4 at 0.5868 0.7538 0.2893; neighbours 6 O at 1.85–2.12 Å
O ×4 at 0.9066 0.2510 0.4020; neighbours 1 Ti at 1.94 Å, 1 Mn at 1.95 Å, 1 Li at 1.97 Å, 1 Ni at 2.12 Å
O ×2 at 0.9764 0.5000 0.6562; neighbours 1 Mn at 1.94 Å, 1 Li at 1.95 Å, 2 Ti at 2.00 Å
O ×2 at 0.8423 0.5000 0.9007; neighbours 1 Li at 1.90 Å, 2 Ti at 1.90 Å, 1 Ni at 1.99 Å
O ×2 at 0.9934 0.0000 0.6927; neighbours 1 Li at 1.74 Å, 2 Ti at 1.90 Å, 1 Ni at 1.96 Å
O ×2 at 0.5067 0.5000 0.1973; neighbours 1 Li at 1.75 Å, 2 Ni at 1.86 Å, 1 Ti at 1.96 Å
O ×4 at 0.7633 0.2765 0.6479; neighbours 1 Mn at 1.91 Å, 1 Li at 1.93 Å, 1 Ti at 1.95 Å, 1 Ni at 2.06 Å
O ×2 at 0.8291 0.0000 0.8990; neighbours 2 Ti at 1.97 Å, 1 Mn at 2.04 Å, 1 Li at 2.19 Å
O ×2 at 0.6635 0.5000 0.4070; neighbours 1 Li at 1.88 Å, 1 Mn at 1.92 Å, 2 Ni at 1.96 Å
O ×4 at 0.7444 0.7832 0.1502; neighbours 1 Mn at 1.91 Å, 1 Li at 1.91 Å, 1 Ti at 1.95 Å, 1 Ni at 2.08 Å
O ×2 at 0.6632 0.0000 0.3901; neighbours 2 Ni at 1.85 Å, 1 Li at 1.94 Å, 1 Ti at 1.98 Å
O ×4 at 0.5791 0.7613 0.9046; neighbours 1 Li at 1.88 Å, 1 Mn at 1.91 Å, 1 Ti at 1.97 Å, 1 Ni at 2.08 Å
O ×2 at 0.5245 0.0000 0.1564; neighbours 1 Mn at 1.91 Å, 1 Li at 1.94 Å, 2 Ni at 1.96 Å
Volume 266.7 Å³ per formula unit, formation energy -62.25 eV per formula unit

---

Li2NiC2O6
Space group P2_1/c (No. 14), 22 atoms in the conventional cell
Cell: a = 5.001 Å, b = 7.703 Å, c = 6.087 Å, β = 112.74 °
Li ×4 at 0.8545 0.0521 0.1591; neighbours 4 O at 1.94–2.14 Å
Ni ×2 at 0.5000 0.5000 0.0000; neighbours 6 O at 2.06–2.07 Å
C ×4 at 0.6534 0.7377 0.3675; neighbours 3 O at 1.28 Å
O ×4 at 0.4113 0.7458 0.3938; neighbours 1 C at 1.28 Å, 1 Li at 1.94 Å, 1 Ni at 2.06 Å
O ×4 at 0.7917 0.8800 0.3830; neighbours 1 C at 1.28 Å, 1 Li at 2.01 Å, 1 Ni at 2.07 Å
O ×4 at 0.7557 0.5904 0.3361; neighbours 1 C at 1.29 Å, 2 Li at 1.96–2.14 Å, 1 Ni at 2.07 Å
Volume 108.1 Å³ per formula unit, formation energy -19.65 eV per formula unit

---

CaW2P2O8
Space group P1 (No. 1), 52 atoms in the conventional cell
Cell: a = 4.809 Å, b = 9.214 Å, c = 15.167 Å, α = 91.80 °, β = 98.63 °, γ = 103.98 °
Ca ×1 at 0.3340 0.1674 0.8570; neighbours 9 O at 2.29–2.89 Å
Ca ×1 at 0.7761 0.3272 0.6386; neighbours 9 O at 2.22–2.93 Å
Ca ×1 at 0.2245 0.6608 0.3686; neighbours 9 O at 2.24–3.12 Å
Ca ×1 at 0.7470 0.8389 0.1254; neighbours 8 O at 2.24–2.79 Å
P ×1 at 0.8427 0.4253 0.8496; neighbours 4 O at 1.50–1.59 Å
P ×1 at 0.3725 0.5481 0.6061; neighbours 4 O at 1.53–1.57 Å
P ×1 at 0.0608 0.5818 0.1363; neighbours 4 O at 1.49–1.57 Å
P ×1 at 0.3951 0.0881 0.1071; neighbours 4 O at 1.51–1.58 Å
P ×1 at 0.7906 0.9318 0.3561; neighbours 4 O at 1.47–1.60 Å
P ×1 at 0.0276 0.0491 0.6508; neighbours 4 O at 1.49–1.62 Å
P ×1 at 0.6730 0.4197 0.3998; neighbours 4 O at 1.50–1.57 Å
P ×1 at 0.7728 0.9597 0.8927; neighbours 4 O at 1.53–1.55 Å
W ×1 at 0.2304 0.7219 0.9294; neighbours 4 O at 2.13–2.78 Å, 2 W at 2.20–2.70 Å
W ×1 at 0.8894 0.7606 0.5347; neighbours 5 O at 2.08–2.42 Å
W ×1 at 0.0059 0.2960 0.0302; neighbours 5 O at 2.08–2.50 Å, 1 W at 2.38 Å
W ×1 at 0.3998 0.4806 0.9920; neighbours 4 O at 2.15–2.18 Å, 2 W at 2.38–2.70 Å
W ×1 at 0.1452 0.2067 0.4763; neighbours 5 O at 2.10–2.39 Å, 1 W at 2.35 Å
W ×1 at 0.0100 0.2590 0.2512; neighbours 6 O at 2.04–2.23 Å
W ×1 at 0.1969 0.7541 0.7857; neighbours 5 O at 2.12–2.72 Å, 1 W at 2.20 Å
W ×1 at 0.3684 0.0103 0.5091; neighbours 4 O at 2.07–2.27 Å, 1 W at 2.35 Å
O ×1 at 0.8169 0.6051 0.0651; neighbours 1 P at 1.53 Å, 1 W at 2.17 Å, 1 Ca at 2.43 Å
O ×1 at 0.9029 0.1258 0.9232; neighbours 1 P at 1.53 Å, 1 W at 2.14 Å, 2 Ca at 2.39–2.89 Å
O ×1 at 0.3494 0.0757 0.6395; neighbours 1 P at 1.54 Å, 1 W at 2.07 Å, 1 Ca at 2.70 Å
O ×1 at 0.2455 0.6173 0.5237; neighbours 1 P at 1.53 Å, 1 Ca at 2.39 Å, 1 W at 2.42 Å
O ×1 at 0.3487 0.6242 0.0994; neighbours 1 P at 1.54 Å, 2 W at 2.15–2.78 Å, 1 Ca at 2.37 Å
O ×1 at 0.2665 0.5897 0.6912; neighbours 1 P at 1.53 Å, 1 W at 2.17 Å, 1 Ca at 2.93 Å
O ×1 at 0.6438 0.8740 0.9692; neighbours 1 P at 1.55 Å, 1 W at 2.13 Å, 1 Ca at 2.40 Å
O ×1 at 0.1962 0.1855 0.1394; neighbours 1 P at 1.58 Å, 2 W at 2.17–2.19 Å
O ×1 at 0.7903 0.3480 0.4800; neighbours 1 P at 1.50 Å, 1 W at 2.39 Å, 1 Ca at 2.43 Å
O ×1 at 0.2860 0.3722 0.5917; neighbours 1 P at 1.57 Å, 1 W at 2.20 Å, 2 Ca at 2.49–2.60 Å
O ×1 at 0.9893 0.4088 0.1496; neighbours 1 P at 1.57 Å, 2 W at 2.08–2.11 Å
O ×1 at 0.7109 0.8399 0.2707; neighbours 1 P at 1.47 Å, 2 Ca at 2.24–3.12 Å
O ×1 at 0.2330 0.9242 0.0984; neighbours 1 P at 1.51 Å, 2 Ca at 2.38–2.75 Å
O ×1 at 0.7075 0.5906 0.6145; neighbours 1 P at 1.55 Å, 1 W at 2.11 Å, 1 Ca at 2.56 Å
O ×1 at 0.1495 0.3990 0.8606; neighbours 1 P at 1.54 Å, 1 W at 2.18 Å, 1 Ca at 2.50 Å
O ×1 at 0.8411 0.5912 0.8431; neighbours 1 P at 1.54 Å, 2 W at 2.18–2.29 Å
O ×1 at 0.6426 0.3306 0.7726; neighbours 1 P at 1.50 Å, 2 Ca at 2.22–2.39 Å
O ×1 at 0.4920 0.1469 0.0221; neighbours 1 P at 1.51 Å, 1 W at 2.50 Å, 1 Ca at 2.53 Å
O ×1 at 0.9019 0.8798 0.6547; neighbours 1 P at 1.54 Å, 2 W at 2.08–2.72 Å
O ×1 at 0.0014 0.1433 0.7294; neighbours 1 P at 1.49 Å, 2 Ca at 2.29–2.56 Å
O ×1 at 0.3411 0.3435 0.3727; neighbours 1 P at 1.57 Å, 2 W at 2.22 Å, 1 Ca at 3.11 Å
O ×1 at 0.8436 0.1073 0.5666; neighbours 1 P at 1.62 Å, 2 W at 2.20–2.27 Å, 1 Ca at 2.39 Å
O ×1 at 0.0355 0.9066 0.8678; neighbours 1 P at 1.55 Å, 2 W at 2.20–2.29 Å, 1 Ca at 2.51 Å
O ×1 at 0.6642 0.1061 0.1801; neighbours 1 P at 1.54 Å, 1 W at 2.04 Å, 1 Ca at 2.71 Å
O ×1 at 0.7031 0.5900 0.4167; neighbours 1 P at 1.55 Å, 1 W at 2.27 Å, 2 Ca at 2.55–2.65 Å
O ×1 at 0.5275 0.9215 0.4025; neighbours 1 P at 1.52 Å, 1 W at 2.11 Å, 1 Ca at 2.48 Å
O ×1 at 0.0784 0.6694 0.2223; neighbours 1 P at 1.49 Å, 2 Ca at 2.24–2.79 Å
O ×1 at 0.0183 0.8658 0.4199; neighbours 1 P at 1.60 Å, 2 W at 2.12–2.13 Å, 1 Ca at 2.49 Å
O ×1 at 0.6974 0.3743 0.9348; neighbours 1 P at 1.59 Å, 2 W at 2.18 Å, 1 Ca at 2.39 Å
O ×1 at 0.5404 0.9521 0.8100; neighbours 1 P at 1.54 Å, 1 W at 2.12 Å, 1 Ca at 2.55 Å
O ×1 at 0.8329 0.4039 0.3214; neighbours 1 P at 1.53 Å, 1 W at 2.09 Å, 1 Ca at 2.65 Å
O ×1 at 0.9395 0.1004 0.3507; neighbours 1 P at 1.56 Å, 2 W at 2.10–2.14 Å
Volume 160.8 Å³ per formula unit, formation energy -26.68 eV per formula unit

---

PrNbO4
Space group C2/c (No. 15), 24 atoms in the conventional cell
Cell: a = 7.157 Å, b = 11.253 Å, c = 5.119 Å, β = 130.19 °
Pr ×4 at 0.0000 0.3699 0.2500; neighbours 8 O at 2.39–2.51 Å
Nb ×4 at 0.5000 0.3994 0.2500; neighbours 6 O at 1.85–2.39 Å
O ×8 at 0.3495 0.7061 0.8396; neighbours 1 Nb at 1.85 Å, 2 Pr at 2.39–2.46 Å
O ×8 at 0.7368 0.5317 0.1989; neighbours 2 Nb at 1.93–2.39 Å, 2 Pr at 2.42–2.51 Å
Volume 78.7 Å³ per formula unit, formation energy -20.43 eV per formula unit

---

NiLa2MnO6
Space group P2_1/c (No. 14), 20 atoms in the conventional cell
Cell: a = 5.485 Å, b = 5.442 Å, c = 9.448 Å, β = 125.33 °
La ×4 at 0.2454 0.0255 0.2502; neighbours 12 O at 2.41–3.16 Å
Mn ×2 at 0.0000 0.0000 0.5000; neighbours 6 O at 1.90 Å
Ni ×2 at 0.5000 0.5000 0.5000; neighbours 6 O at 2.03 Å
O ×4 at 0.7688 0.2158 0.5359; neighbours 1 Mn at 1.90 Å, 1 Ni at 2.03 Å, 4 La at 2.45–3.15 Å
O ×4 at 0.8217 0.7698 0.0358; neighbours 1 Mn at 1.90 Å, 1 Ni at 2.03 Å, 4 La at 2.45–3.16 Å
O ×4 at 0.6917 0.9924 0.2585; neighbours 1 Mn at 1.90 Å, 1 Ni at 2.03 Å, 4 La at 2.41–3.09 Å
Volume 115.0 Å³ per formula unit, formation energy -28.26 eV per formula unit

---

Na2In2Nb2Si3S3O24
Space group P1 (No. 1), 108 atoms in the conventional cell
Cell: a = 8.656 Å, b = 8.690 Å, c = 22.598 Å, α = 88.56 °, β = 89.42 °, γ = 60.28 °
Na: neighbours 6 to 7 O at 2.23–3.02 Å
Nb: neighbours 6 O at 1.80–2.53 Å
In: neighbours 6 O at 1.96–2.52 Å
Si: neighbours 4 O at 1.56–1.72 Å
S: neighbours 4 O at 1.43–1.55 Å
O: neighbours 0 to 1 Si at 1.56–1.72 Å, 0 to 1 In at 1.96–2.52 Å, 0 to 1 S at 1.43–1.55 Å, 0 to 2 Na at 2.23–3.02 Å, 0 to 1 Nb at 1.80–2.53 Å
Volume 491.9 Å³ per formula unit, formation energy -81.55 eV per formula unit

---

Mg2LuCr3S8
Space group R-3m (No. 166), 42 atoms in the conventional cell
Cell: a = 7.262 Å, c = 18.053 Å
Lu ×3 at 0.6667 0.3333 0.8333; neighbours 6 S at 2.62 Å
Mg ×6 at 0.0000 0.0000 0.8748; neighbours 4 S at 2.41–2.48 Å
Cr ×9 at 0.8333 0.6667 0.6667; neighbours 6 S at 2.42–2.46 Å
S ×6 at 0.0000 0.0000 0.7374; neighbours 3 Cr at 2.46 Å, 1 Mg at 2.48 Å
S ×18 at 0.5088 0.0176 0.7388; neighbours 1 Mg at 2.41 Å, 2 Cr at 2.42 Å, 1 Lu at 2.62 Å
Volume 274.8 Å³ per formula unit, formation energy -19.37 eV per formula unit

---

NaBa2In
Space group P4/mmm (No. 123), 4 atoms in the conventional cell
Cell: a = 6.147 Å, c = 4.283 Å
Ba ×2 at 0.5000 0.0000 0.5000; neighbours 4 Na at 3.75 Å, 4 In at 3.75 Å, 6 Ba at 4.28–4.35 Å
Na ×1 at 0.5000 0.5000 0.0000; neighbours 8 Ba at 3.75 Å
In ×1 at 0.0000 0.0000 0.0000; neighbours 8 Ba at 3.75 Å
Volume 161.8 Å³ per formula unit, formation energy -0.98 eV per formula unit